# Relaxed crystal structure (calculated, machine-learned potential, ±3 kJ/mol per atom)

MgCuW2O7
Space group P-1 (No. 2), 66 atoms in the conventional cell
Cell: a = 8.303 Å, b = 9.187 Å, c = 11.499 Å, α = 105.01 °, β = 91.48 °, γ = 93.22 °
Mg ×2 at 0.4278 0.1420 0.5687; neighbours 5 O at 1.98–2.14 Å
Mg ×2 at 0.9803 0.5187 0.7244; neighbours 5 O at 1.96–2.17 Å
Mg ×2 at 0.4594 0.8556 0.8876; neighbours 5 O at 1.98–2.15 Å
Cu ×2 at 0.9476 0.8085 0.4041; neighbours 4 O at 1.97–2.26 Å
Cu ×2 at 0.4365 0.4831 0.2281; neighbours 4 O at 1.94–2.43 Å
Cu ×2 at 0.0083 0.1579 0.0482; neighbours 3 O at 1.89–2.24 Å
W ×2 at 0.1944 0.1937 0.3014; neighbours 6 O at 1.76–2.25 Å
W ×2 at 0.7808 0.1255 0.3897; neighbours 5 O at 1.82–2.08 Å
W ×2 at 0.3108 0.1460 0.8432; neighbours 6 O at 1.76–2.22 Å
W ×2 at 0.7421 0.2210 0.7879; neighbours 5 O at 1.78–2.04 Å
W ×2 at 0.2452 0.5548 0.9551; neighbours 5 O at 1.77–2.05 Å
W ×2 at 0.6917 0.5312 0.4712; neighbours 6 O at 1.79–2.25 Å
O ×2 at 0.8058 0.2328 0.9501; neighbours 2 W at 1.90–2.05 Å, 1 Cu at 2.24 Å
O ×2 at 0.7734 0.8919 0.3270; neighbours 1 Cu at 1.97 Å, 2 W at 2.00–2.08 Å, 1 Mg at 2.14 Å
O ×2 at 0.7984 0.0139 0.7322; neighbours 2 W at 1.85–1.93 Å
O ×2 at 0.9522 0.4824 0.1107; neighbours 1 W at 1.77 Å, 1 Mg at 1.97 Å
O ×2 at 0.3622 0.9186 0.5033; neighbours 1 W at 1.83 Å, 2 Mg at 2.00–2.03 Å
O ×2 at 0.8771 0.2992 0.6992; neighbours 1 W at 1.78 Å, 1 Cu at 2.04 Å, 1 Mg at 2.09 Å
O ×2 at 0.3179 0.3554 0.8972; neighbours 2 W at 1.86–1.92 Å
O ×2 at 0.1670 0.4287 0.6333; neighbours 1 W at 1.79 Å, 1 Mg at 1.99 Å, 1 Cu at 2.26 Å
O ×2 at 0.6889 0.4329 0.8801; neighbours 2 W at 1.93–2.04 Å, 1 Cu at 1.94 Å
O ×2 at 0.4622 0.0976 0.9420; neighbours 1 W at 1.82 Å, 2 Mg at 1.98–2.15 Å
O ×2 at 0.8243 0.5801 0.6184; neighbours 2 W at 1.93–2.06 Å, 1 Mg at 1.96 Å
O ×2 at 0.3842 0.6407 0.8711; neighbours 1 W at 1.80 Å, 1 Mg at 2.00 Å, 1 Cu at 2.10 Å
O ×2 at 0.8744 0.8874 0.0944; neighbours 1 W at 1.76 Å, 1 Cu at 1.89 Å
O ×2 at 0.0144 0.2371 0.2189; neighbours 1 W at 1.87 Å, 1 Cu at 1.91 Å, 1 Mg at 2.17 Å
O ×2 at 0.2674 0.6708 0.5684; neighbours 2 W at 1.85–1.88 Å
O ×2 at 0.3246 0.2418 0.4550; neighbours 2 W at 1.98–2.05 Å, 1 Mg at 1.98 Å
O ×2 at 0.4761 0.8211 0.2615; neighbours 2 W at 1.87–2.22 Å, 1 Mg at 2.03 Å
O ×2 at 0.0021 0.8501 0.5783; neighbours 2 W at 1.82–2.25 Å, 1 Cu at 1.98 Å
O ×2 at 0.4871 0.5236 0.4002; neighbours 2 W at 1.86–2.25 Å, 1 Cu at 1.95 Å
O ×2 at 0.6500 0.7805 0.7936; neighbours 1 W at 1.76 Å, 1 Mg at 1.99 Å, 1 Cu at 2.43 Å
O ×2 at 0.3214 0.9120 0.7642; neighbours 2 W at 1.88–2.11 Å, 1 Mg at 1.99 Å
Volume 140.9 Å³ per formula unit, formation energy -2176 kJ/mol